# Isostructural ZF6, Z = W, Re, Os, Ir and Pt, Pnma (No. 62) (calculated, machine-learned potential, ±0.03 eV per atom)

compound,a (Å),b (Å),c (Å),volume per formula unit (Å³),Z–F distance (Å),formation energy (eV per formula unit)
WF6,9.345,8.513,4.943,98.3,1.83,-18.60
ReF6,9.281,8.540,4.891,96.9,1.82,-14.39
OsF6,9.272,8.451,4.896,95.9,1.83,-11.13
IrF6,9.270,8.440,4.897,95.8,1.83,-9.15
PtF6,9.295,8.481,4.910,96.8,1.85,-6.36

# Isostructural RN2Cl6, R = Mn, Tc and Re, Fm-3m (No. 225) (±0.03 eV/atom)

| compound | a (Å) | R–Cl distance (Å) | energy of formation (eV/atom) |
| --- | --- | --- | --- |
| MnN2Cl6 | 9.249 | 2.24 | 0.815 |
| TcN2Cl6 | 9.408 | 2.27 | 0.758 |
| ReN2Cl6 | 9.500 | 2.27 | 0.666 |

# Isostructural IrA2, A = S, Se and Te, Pnma (No. 62)

compound: IrS2, IrSe2, IrTe2
a (Å): 19.687, 20.848, 22.520
b (Å): 3.565, 3.741, 4.004
c (Å): 5.607, 5.918, 6.370
volume per formula unit (Å³): 49.2, 57.7, 71.8
energy of formation (eV/atom): -0.459, -0.387, -0.326

# Isostructural XSbSe, X = Ni, Pd and Pt, P2_13 (No. 198)

- NiSbSe: a 6.065 Å, X–Se distance 2.47 Å, energy of formation -0.400 eV/atom
- PdSbSe: a 6.302 Å, X–Se distance 2.60 Å, energy of formation -0.471 eV/atom
- PtSbSe: a 6.312 Å, X–Se distance 2.61 Å, energy of formation -0.441 eV/atom

# Isostructural Te2Q, Q = Cl, Br and I, Pnma (No. 62) (±0.03 eV per atom)

- Te2Cl: a 14.859 Å, b 3.950 Å, c 12.265 Å, energy of formation -0.82 eV per formula unit
- Te2Br: a 14.946 Å, b 3.994 Å, c 12.840 Å, energy of formation -0.47 eV per formula unit
- Te2I: a 15.184 Å, b 4.091 Å, c 13.618 Å, energy of formation -0.13 eV per formula unit

# Isostructural MTe2, M = V, Nb and Ta, C2/m (No. 12) (±0.7 kcal/mol per atom)

compound	a (Å)	b (Å)	c (Å)	β (°)	volume per formula unit (Å³)	M–Te distance (Å)	energy of formation (kcal/mol)
VTe2	14.353	3.548	8.989	109.6	71.9	2.56	-30
NbTe2	14.687	3.622	9.236	110.0	77.0	2.67	-39
TaTe2	14.777	3.613	9.270	110.7	77.2	2.66	-33